# Crystal structures of Na3FeCPO7 (computed, ±7 meV/atom)

a) P2_1/m, 149.5 Å³ per formula unit, relative energy 0 meV/atom; a = 5.113 Å, b = 6.562 Å, c = 8.914 Å, β = 90.7 °
   Na: 6 to 7 O at 2.29–2.78 Å
   Fe: 6 O at 2.07–2.31 Å
   P: 4 O at 1.53–1.54 Å
   C: 3 O at 1.28 Å
   O: 0 to 1 C at 1.28 Å, 0 to 1 Fe at 2.07–2.31 Å, 2 to 4 Na at 2.29–2.78 Å, 0 to 1 P at 1.53–1.54 Å
b) P2_1/m, 151.2 Å³ per formula unit, relative energy 20 meV/atom; a = 5.200 Å, b = 6.584 Å, c = 8.830 Å, β = 90.0 °
   Na: 5 to 6 O at 2.22–2.57 Å
   Fe: 6 O at 1.98–2.58 Å
   P: 4 O at 1.52–1.55 Å
   C: 3 O at 1.27–1.30 Å
   O: 0 to 1 C at 1.27–1.30 Å, 2 to 3 Na at 2.22–2.57 Å, 0 to 1 Fe at 1.98–2.58 Å, 0 to 1 P at 1.52–1.55 Å